Crystal structures (calculated, machine-learned potential, ±3 kJ/mol per atom)

Cs2AgScF6
Space group Fm-3m (No. 225), 40 atoms in the conventional cell
Cell: a = 8.930 Å
Cs ×8; neighbours 12 F at 3.16 Å
Sc ×4; neighbours 6 F at 2.01 Å
Ag ×4; neighbours 6 F at 2.45 Å
F ×24; neighbours 1 Sc at 2.01 Å, 1 Ag at 2.45 Å, 4 Cs at 3.16 Å
Volume 178.0 Å³ per formula unit, formation energy -3110 kJ/mol
Same arrangement of atoms: Rb2KGdCl6, NaBa2IO6, Rb2NaGaF6, NaBa2OsO6

Bi6V3O16
Space group Pnma (No. 62), 100 atoms in the conventional cell
Cell: a = 5.448 Å, b = 17.227 Å, c = 14.803 Å
V ×4; neighbours 6 O at 1.65–2.16 Å
V ×8; neighbours 4 O at 1.69–1.74 Å
Bi ×4; neighbours 8 O at 2.16–2.92 Å
Bi ×4; neighbours 7 O at 2.22–2.85 Å
Bi ×8; neighbours 6 O at 2.14–2.56 Å
Bi ×8; neighbours 6 O at 2.12–2.83 Å
O ×8; neighbours 4 Bi at 2.14–2.53 Å
O ×8; neighbours 3 Bi at 2.12–2.25 Å
O ×8; neighbours 4 Bi at 2.22–2.42 Å
O ×8; neighbours 2 V at 1.74–1.98 Å, 2 Bi at 2.80–2.92 Å
O ×8; neighbours 2 V at 1.74–2.00 Å, 2 Bi at 2.83 Å
O ×8; neighbours 1 V at 1.70 Å, 2 Bi at 2.56–2.84 Å
O ×8; neighbours 1 V at 1.69 Å, 1 Bi at 2.45 Å
O ×4; neighbours 1 V at 2.16 Å, 2 Bi at 2.16–2.23 Å
O ×4; neighbours 1 V at 1.65 Å, 1 Bi at 2.85 Å
Volume 347.3 Å³ per formula unit, formation energy -4236 kJ/mol

Fe3O2F4
Space group P2_1/c (No. 14), 18 atoms in the conventional cell
Cell: a = 7.702 Å, b = 4.698 Å, c = 5.619 Å, β = 94.17 °
Fe ×2; neighbours 4 F at 2.01–2.10 Å, 2 O at 2.03 Å
Fe ×4; neighbours 2 O at 1.84 Å, 4 F at 2.00–2.23 Å
O ×4; neighbours 3 Fe at 1.84–2.03 Å
F ×4; neighbours 3 Fe at 2.00–2.10 Å
F ×4; neighbours 3 Fe at 2.00–2.23 Å
Volume 101.4 Å³ per formula unit, formation energy -1889 kJ/mol

RhTe2
Space group P-3m1 (No. 164), 3 atoms in the conventional cell
Cell: a = 3.890 Å, c = 5.331 Å
Te ×2; neighbours 3 Rh at 2.63 Å
Rh ×1; neighbours 6 Te at 2.63 Å
Volume 69.9 Å³ per formula unit, formation energy -126 kJ/mol
Same arrangement of atoms: PtTe2, PtS2, CoTe2, PtSe2


Crystal structures (±0.05 eV/atom)

### RbC3S2O4F6
Space group C2/c (No. 15), 128 atoms in the conventional cell
Cell: a = 23.309 Å, b = 5.164 Å, c = 16.531 Å, β = 102.89 °
Rb ×8 at 0.9745 0.5494 0.6089; neighbours 9 O at 2.85–3.74 Å, 1 C at 3.25 Å
C ×8 at 0.6703 0.4839 0.5677; neighbours 3 F at 1.32 Å, 1 S at 1.85 Å
C ×8 at 0.6713 0.7266 0.7959; neighbours 3 F at 1.32 Å, 1 S at 1.85 Å
C ×8 at 0.5842 0.4442 0.6694; neighbours 2 S at 1.66 Å, 1 Rb at 3.25 Å
S ×8 at 0.5929 0.5248 0.5758; neighbours 2 O at 1.44 Å, 2 C at 1.66–1.85 Å
S ×8 at 0.5954 0.6086 0.7575; neighbours 2 O at 1.44 Å, 2 C at 1.66–1.85 Å
O ×8 at 0.5626 0.3434 0.5152; neighbours 1 S at 1.44 Å, 3 Rb at 2.88–3.74 Å
O ×8 at 0.5807 0.7969 0.5613; neighbours 1 S at 1.44 Å, 2 Rb at 2.93–3.05 Å
O ×8 at 0.5872 0.4385 0.8227; neighbours 1 S at 1.44 Å, 2 Rb at 2.85–3.74 Å
O ×8 at 0.5628 0.8480 0.7448; neighbours 1 S at 1.44 Å, 2 Rb at 2.88–2.94 Å
F ×8 at 0.6848 0.2357 0.5750; neighbours 1 C at 1.32 Å
F ×8 at 0.6753 0.5694 0.4941; neighbours 1 C at 1.32 Å
F ×8 at 0.7064 0.6165 0.6261; neighbours 1 C at 1.32 Å
F ×8 at 0.7096 0.5348 0.8010; neighbours 1 C at 1.32 Å
F ×8 at 0.6838 0.9097 0.7466; neighbours 1 C at 1.32 Å
F ×8 at 0.6751 0.8273 0.8710; neighbours 1 C at 1.33 Å
Volume 242.5 Å³ per formula unit, formation energy -1.242 eV/atom

---

### CdTl2Bi
Space group I4/mmm (No. 139), 8 atoms in the conventional cell
Cell: a = 4.608 Å, c = 10.406 Å
Tl ×4 at 0.5000 0.0000 0.7500; neighbours 4 Tl at 3.26 Å, 4 Bi at 3.47 Å, 4 Cd at 3.47 Å
Cd ×2 at 0.0000 0.0000 0.5000; neighbours 4 Bi at 3.26 Å, 8 Tl at 3.47 Å
Bi ×2 at 0.0000 0.0000 0.0000; neighbours 4 Cd at 3.26 Å, 8 Tl at 3.47 Å
Volume 110.5 Å³ per formula unit, formation energy 0.027 eV/atom